## Polymorphs of NiPrO3 (calculated, ±3 kJ/mol)

a) P2_1/c, 55.1 Å³ per formula unit, relative energy 0.0 kJ/mol; a = 5.364 Å, b = 5.409 Å, c = 9.284 Å, β = 125.2 °
   Pr (0.258, 0.956, 0.250): 12 O at 2.35–3.27 Å
   Ni (0.000, 0.000, 0.500): 6 O at 1.99 Å
   Ni (0.500, 0.500, 0.500): 6 O at 1.89 Å
   O (0.257, 0.296, 0.540): 2 Ni at 1.90–2.00 Å, 4 Pr at 2.37–3.26 Å
   O (0.663, 0.216, 0.460): 2 Ni at 1.91–2.00 Å, 4 Pr at 2.37–3.27 Å
   O (0.818, 0.488, 0.744): 2 Ni at 1.89–1.99 Å, 4 Pr at 2.35–3.05 Å

b) R-3, 54.5 Å³ per formula unit, relative energy 4.3 kJ/mol; a = 5.436 Å, c = 12.784 Å
   Pr (0.333, 0.667, 0.416): 12 O at 2.34–3.09 Å
   Ni (0.333, 0.667, 0.167): 6 O at 1.89 Å
   Ni (0.000, 0.000, 0.000): 6 O at 1.98 Å
   O (0.103, 0.759, 0.084): 2 Ni at 1.89–1.98 Å, 4 Pr at 2.34–3.09 Å